## Relaxed crystal structures (computed, machine-learned potential, ±0.03 eV/atom)

### MgNi2ScSbO6
Space group P1 (No. 1), 11 atoms in the conventional cell
Cell: a = 5.247 Å, b = 5.616 Å, c = 5.691 Å, α = 89.51 °, β = 65.53 °, γ = 63.43 °
Mg ×1 at 0.7146 0.8309 0.9328; neighbours 4 O at 1.96–2.04 Å
Sc ×1 at 0.4054 0.4411 0.8031; neighbours 6 O at 2.03–2.25 Å
Ni ×1 at 0.8819 0.1342 0.1373; neighbours 4 O at 1.91–2.03 Å
Ni ×1 at 0.0210 0.5153 0.3918; neighbours 5 O at 2.00–2.21 Å
Sb ×1 at 0.3038 0.9453 0.5058; neighbours 4 O at 1.96–2.18 Å
O ×1 at 0.1353 0.6907 0.6069; neighbours 1 Sb at 1.96 Å, 1 Ni at 2.00 Å, 1 Mg at 2.00 Å, 1 Sc at 2.17 Å
O ×1 at 0.9972 0.7387 0.1175; neighbours 2 Ni at 2.00 Å, 1 Mg at 2.04 Å, 1 Sc at 2.06 Å
O ×1 at 0.5707 0.7253 0.7051; neighbours 1 Mg at 1.96 Å, 1 Ni at 2.05 Å, 1 Sc at 2.11 Å, 1 Sb at 2.13 Å
O ×1 at 0.8749 0.2113 0.4663; neighbours 2 Ni at 1.91–2.14 Å, 1 Sc at 2.17 Å, 1 Sb at 2.18 Å
O ×1 at 0.1143 0.2430 0.8094; neighbours 1 Sb at 1.98 Å, 1 Ni at 2.03 Å, 1 Sc at 2.25 Å
O ×1 at 0.5065 0.2352 0.0745; neighbours 2 Ni at 1.98–2.21 Å, 1 Mg at 2.02 Å, 1 Sc at 2.03 Å
Volume 133.3 Å³ per formula unit, formation energy -2.014 eV/atom

---

### MgNiSi2O6
Space group C2/c (No. 15), 40 atoms in the conventional cell
Cell: a = 9.337 Å, b = 8.744 Å, c = 4.953 Å, β = 102.00 °
Mg ×4 at 0.5000 0.7696 0.2500; neighbours 6 O at 2.00–2.29 Å
Si ×8 at 0.7007 0.9096 0.7893; neighbours 4 O at 1.58–1.67 Å
Ni ×4 at 0.5000 0.5941 0.7500; neighbours 6 O at 2.03–2.12 Å
O ×8 at 0.6457 0.9405 0.0844; neighbours 2 Si at 1.67 Å, 1 Mg at 2.29 Å
O ×8 at 0.6212 0.7652 0.6328; neighbours 1 Si at 1.58 Å, 1 Mg at 2.00 Å, 1 Ni at 2.03 Å
O ×8 at 0.8777 0.0916 0.3592; neighbours 1 Si at 1.62 Å, 2 Ni at 2.03–2.12 Å, 1 Mg at 2.07 Å
Volume 98.9 Å³ per formula unit, formation energy -2.820 eV/atom

---

### Mg3Ni2Si3O12
Space group P-1 (No. 2), 80 atoms in the conventional cell
Cell: a = 9.903 Å, b = 9.926 Å, c = 9.937 Å, α = 108.94 °, β = 109.69 °, γ = 109.65 °
Mg ×2 at 0.1187 0.2424 0.3706; neighbours 8 O at 2.14–2.43 Å
Mg ×2 at 0.3731 0.7540 0.1291; neighbours 8 O at 2.15–2.48 Å
Mg ×2 at 0.2498 0.3773 0.1249; neighbours 8 O at 2.19–2.32 Å
Mg ×2 at 0.7471 0.1269 0.3732; neighbours 8 O at 2.16–2.40 Å
Mg ×2 at 0.3747 0.1308 0.2577; neighbours 8 O at 2.16–2.48 Å
Mg ×2 at 0.8771 0.6291 0.2521; neighbours 8 O at 2.14–2.39 Å
Si ×2 at 0.8834 0.1253 0.7570; neighbours 4 O at 1.61–1.65 Å
Si ×2 at 0.6280 0.7593 0.3794; neighbours 4 O at 1.62–1.65 Å
Si ×2 at 0.2565 0.1242 0.8822; neighbours 4 O at 1.62–1.65 Å
Si ×2 at 0.8769 0.2567 0.1299; neighbours 4 O at 1.61–1.64 Å
Si ×2 at 0.7490 0.3707 0.6280; neighbours 4 O at 1.61–1.64 Å
Si ×2 at 0.6279 0.3815 0.2593; neighbours 4 O at 1.62–1.64 Å
Ni ×1 at 0.0000 0.5000 0.0000; neighbours 6 O at 1.86–2.02 Å
Ni ×1 at 0.0000 0.5000 0.5000; neighbours 6 O at 1.85–2.02 Å
Ni ×1 at 0.5000 0.0000 0.5000; neighbours 6 O at 1.84–2.04 Å
Ni ×1 at 0.5000 0.0000 0.0000; neighbours 6 O at 1.86–2.06 Å
Ni ×1 at 0.5000 0.5000 0.5000; neighbours 6 O at 1.86–2.04 Å
Ni ×1 at 0.0000 0.0000 0.5000; neighbours 6 O at 1.87–2.04 Å
Ni ×1 at 0.5000 0.5000 0.0000; neighbours 6 O at 1.86–2.04 Å
Ni ×1 at 0.0000 0.0000 0.0000; neighbours 6 O at 1.83–2.02 Å
O ×2 at 0.3738 0.5755 0.8874; neighbours 1 Si at 1.64 Å, 1 Ni at 1.90 Å, 2 Mg at 2.16–2.48 Å
O ×2 at 0.8942 0.3676 0.5896; neighbours 1 Si at 1.61 Å, 1 Ni at 2.02 Å, 2 Mg at 2.16–2.26 Å
O ×2 at 0.9125 0.3004 0.3167; neighbours 1 Si at 1.64 Å, 1 Ni at 1.85 Å, 2 Mg at 2.25–2.31 Å
O ×2 at 0.1826 0.4724 0.5947; neighbours 1 Si at 1.64 Å, 1 Ni at 1.89 Å, 2 Mg at 2.21–2.31 Å
O ×2 at 0.0320 0.3090 0.8988; neighbours 1 Si at 1.61 Å, 1 Ni at 2.02 Å, 2 Mg at 2.14–2.22 Å
O ×2 at 0.2139 0.1257 0.0283; neighbours 1 Si at 1.64 Å, 1 Ni at 1.93 Å, 2 Mg at 2.21–2.27 Å
O ×2 at 0.4805 0.3870 0.2982; neighbours 1 Si at 1.64 Å, 1 Ni at 1.86 Å, 2 Mg at 2.23–2.30 Å
O ×2 at 0.5903 0.9096 0.3801; neighbours 1 Si at 1.65 Å, 1 Ni at 1.89 Å, 2 Mg at 2.21–2.23 Å
O ×2 at 0.5871 0.1966 0.2228; neighbours 1 Si at 1.62 Å, 1 Ni at 2.06 Å, 2 Mg at 2.16–2.24 Å
O ×2 at 0.2977 0.4880 0.3808; neighbours 1 Si at 1.64 Å, 1 Ni at 1.89 Å, 2 Mg at 2.22–2.43 Å
O ×2 at 0.3108 0.8943 0.0105; neighbours 1 Si at 1.63 Å, 1 Ni at 1.87 Å, 2 Mg at 2.21–2.48 Å
O ×2 at 0.1249 0.6002 0.9169; neighbours 1 Si at 1.64 Å, 1 Ni at 1.90 Å, 2 Mg at 2.17–2.34 Å
O ×2 at 0.5905 0.9084 0.1140; neighbours 1 Si at 1.64 Å, 1 Ni at 1.86 Å, 2 Mg at 2.27 Å
O ×2 at 0.3635 0.2757 0.4700; neighbours 1 Si at 1.62 Å, 1 Ni at 2.04 Å, 2 Mg at 2.14–2.20 Å
O ×2 at 0.2030 0.5839 0.1823; neighbours 1 Si at 1.64 Å, 1 Ni at 1.86 Å, 2 Mg at 2.19–2.29 Å
O ×2 at 0.1854 0.2041 0.5898; neighbours 1 Si at 1.65 Å, 1 Ni at 1.87 Å, 2 Mg at 2.25–2.29 Å
O ×2 at 0.8896 0.0243 0.3014; neighbours 1 Si at 1.62 Å, 1 Ni at 2.04 Å, 2 Mg at 2.17–2.23 Å
O ×2 at 0.3010 0.9105 0.2785; neighbours 1 Si at 1.62 Å, 1 Ni at 2.04 Å, 2 Mg at 2.16–2.26 Å
O ×2 at 0.1125 0.0209 0.2015; neighbours 1 Si at 1.64 Å, 1 Ni at 1.83 Å, 2 Mg at 2.23–2.26 Å
O ×2 at 0.5944 0.1858 0.4856; neighbours 1 Si at 1.64 Å, 1 Ni at 1.84 Å, 2 Mg at 2.28 Å
O ×2 at 0.4783 0.6131 0.1965; neighbours 1 Si at 1.62 Å, 1 Ni at 2.04 Å, 2 Mg at 2.15–2.32 Å
O ×2 at 0.0231 0.2186 0.1298; neighbours 1 Si at 1.61 Å, 1 Ni at 2.02 Å, 2 Mg at 2.15–2.30 Å
O ×2 at 0.9154 0.1145 0.6027; neighbours 1 Si at 1.65 Å, 1 Ni at 1.87 Å, 2 Mg at 2.21–2.40 Å
O ×2 at 0.6980 0.6868 0.0786; neighbours 1 Si at 1.65 Å, 1 Ni at 1.86 Å, 2 Mg at 2.20–2.39 Å
Volume 188.3 Å³ per formula unit, formation energy -2.568 eV/atom

---

### Mg14NiSiO16
Space group Cm (No. 8), 64 atoms in the conventional cell
Cell: a = 11.870 Å, b = 11.840 Å, c = 4.264 Å, β = 90.03 °
Mg ×4 at 0.2481 0.7493 0.0049; neighbours 6 O at 1.96–2.14 Å
Mg ×4 at 0.8753 0.1252 0.5054; neighbours 6 O at 2.09–2.13 Å
Mg ×4 at 0.1249 0.8751 0.5056; neighbours 6 O at 2.09–2.13 Å
Mg ×4 at 0.1246 0.3754 0.5013; neighbours 6 O at 2.06–2.17 Å
Mg ×4 at 0.8753 0.6241 0.5040; neighbours 6 O at 2.08–2.18 Å
Mg ×4 at 0.9956 0.2486 0.0048; neighbours 6 O at 2.06–2.20 Å
Mg ×2 at 0.7537 0.5000 0.0052; neighbours 6 O at 2.09–2.16 Å
Mg ×2 at 0.2582 0.5000 0.0050; neighbours 6 O at 2.02–2.14 Å
Si ×2 at 0.0196 0.5000 0.9798; neighbours 3 O at 1.64–1.92 Å
Ni ×2 at 0.5015 0.5000 0.0055; neighbours 6 O at 2.08–2.13 Å
O ×4 at 0.1233 0.1267 0.0057; neighbours 1 Ni at 2.08 Å, 5 Mg at 2.09–2.16 Å
O ×4 at 0.8666 0.3648 0.0072; neighbours 5 Mg at 1.96–2.15 Å
O ×4 at 0.3749 0.3761 0.0055; neighbours 5 Mg at 2.02–2.13 Å, 1 Ni at 2.10 Å
O ×4 at 0.1273 0.6211 0.0070; neighbours 1 Si at 1.92 Å, 5 Mg at 2.09–2.20 Å
O ×4 at 0.9999 0.2517 0.5060; neighbours 6 Mg at 2.08–2.14 Å
O ×2 at 0.7510 0.5000 0.5062; neighbours 6 Mg at 2.08–2.14 Å
O ×2 at 0.2495 0.5000 0.5059; neighbours 6 Mg at 2.09–2.14 Å
O ×2 at 0.4999 0.5000 0.5054; neighbours 4 Mg at 2.09 Å, 2 Ni at 2.13 Å
O ×4 at 0.2473 0.7471 0.5062; neighbours 6 Mg at 2.06–2.15 Å
O ×2 at 0.0009 0.5000 0.3601; neighbours 1 Si at 1.64 Å, 4 Mg at 2.17–2.18 Å
Volume 299.6 Å³ per formula unit, formation energy -2.847 eV/atom

---

### Mg3Ni2Si4O14
Space group C2/c (No. 15), 92 atoms in the conventional cell
Cell: a = 16.618 Å, b = 7.429 Å, c = 9.654 Å, β = 124.20 °
Mg ×8 at 0.1693 0.9112 0.3884; neighbours 5 O at 2.01–2.25 Å
Mg ×4 at 0.0000 0.3879 0.7500; neighbours 4 O at 1.97–2.08 Å
Si ×8 at 0.8196 0.7257 0.7983; neighbours 4 O at 1.60–1.62 Å
Si ×8 at 0.3810 0.1450 0.3999; neighbours 4 O at 1.60–1.64 Å
Ni ×4 at 0.0000 0.7904 0.7500; neighbours 6 O at 1.83–2.21 Å
Ni ×4 at 0.5000 0.5000 0.5000; neighbours 6 O at 1.81–2.18 Å
O ×8 at 0.0689 0.7721 0.1701; neighbours 1 Si at 1.64 Å, 2 Mg at 2.08 Å, 1 Ni at 2.18 Å
O ×8 at 0.9291 0.0418 0.0862; neighbours 2 Ni at 1.81–1.83 Å, 1 Mg at 2.03 Å
O ×8 at 0.0480 0.4070 0.4069; neighbours 1 Si at 1.60 Å, 1 Ni at 1.93 Å, 1 Mg at 1.97 Å
O ×8 at 0.1049 0.1262 0.1901; neighbours 1 Si at 1.62 Å, 2 Ni at 1.92–2.21 Å, 1 Mg at 2.25 Å
O ×8 at 0.7823 0.2776 0.8752; neighbours 2 Si at 1.62 Å
O ×8 at 0.1514 0.4736 0.2273; neighbours 2 Si at 1.62–1.64 Å
O ×8 at 0.6961 0.2155 0.5530; neighbours 1 Si at 1.60 Å, 2 Mg at 2.01–2.19 Å
Volume 246.5 Å³ per formula unit, formation energy -2.635 eV/atom

---

### MgNiSi2O6
Space group Pbca (No. 61), 80 atoms in the conventional cell
Cell: a = 5.139 Å, b = 18.128 Å, c = 8.755 Å
Mg ×8 at 0.6375 0.6233 0.1546; neighbours 6 O at 2.00–2.14 Å
Si ×8 at 0.5492 0.2284 0.6578; neighbours 4 O at 1.59–1.66 Å
Si ×8 at 0.7049 0.5275 0.8368; neighbours 4 O at 1.59–1.67 Å
Ni ×8 at 0.3515 0.1231 0.9890; neighbours 5 O at 1.99–2.28 Å
O ×8 at 0.9594 0.6891 0.4954; neighbours 1 Si at 1.59 Å, 1 Mg at 2.00 Å, 1 Ni at 2.00 Å
O ×8 at 0.3164 0.9330 0.0154; neighbours 1 Si at 1.59 Å, 1 Ni at 1.99 Å, 1 Mg at 2.02 Å
O ×8 at 0.6999 0.0619 0.3381; neighbours 1 Si at 1.62 Å, 1 Ni at 2.03 Å, 2 Mg at 2.06–2.13 Å
O ×8 at 0.8970 0.9466 0.1927; neighbours 2 Si at 1.67 Å
O ×8 at 0.9692 0.8171 0.6594; neighbours 1 Si at 1.61 Å, 2 Mg at 2.02–2.14 Å, 1 Ni at 2.06 Å
O ×8 at 0.1683 0.6971 0.7783; neighbours 2 Si at 1.64–1.66 Å, 1 Ni at 2.28 Å
Volume 101.9 Å³ per formula unit, formation energy -2.822 eV/atom